# Relaxed crystal structures (computed, machine-learned potential, ±0.05 eV per atom)

### CaVH6Si4O15
Space group Cc (No. 9), 108 atoms in the conventional cell
Cell: a = 13.606 Å, b = 10.406 Å, c = 9.023 Å, β = 90.01 °
Ca ×4 at 0.0001 0.2350 0.7465; neighbours 7 O at 2.23–2.48 Å
V ×4 at 0.0001 0.9510 0.5686; neighbours 5 O at 1.58–1.89 Å
Si ×4 at 0.7102 0.6035 0.6037; neighbours 4 O at 1.60–1.62 Å
Si ×4 at 0.2899 0.6035 0.6037; neighbours 4 O at 1.60–1.62 Å
Si ×4 at 0.7138 0.6438 0.9418; neighbours 4 O at 1.60–1.63 Å
Si ×4 at 0.2864 0.6439 0.9418; neighbours 4 O at 1.60–1.63 Å
H ×4 at 0.0854 0.4716 0.7829; neighbours 1 O at 0.99 Å
H ×4 at 0.9150 0.4717 0.7829; neighbours 1 O at 0.99 Å
H ×4 at 0.1635 0.3985 0.6975; neighbours 1 O at 0.97 Å
H ×4 at 0.8369 0.3985 0.6977; neighbours 1 O at 0.97 Å
H ×4 at 0.9996 0.6318 0.8764; neighbours 1 O at 1.06 Å
H ×4 at 0.0006 0.6506 0.6970; neighbours 1 O at 0.96 Å
O ×4 at 0.5927 0.5809 0.6041; neighbours 1 Si at 1.62 Å, 1 V at 1.88 Å, 1 Ca at 2.41 Å
O ×4 at 0.4074 0.5808 0.6041; neighbours 1 Si at 1.62 Å, 1 V at 1.88 Å, 1 Ca at 2.41 Å
O ×4 at 0.0944 0.1346 0.9504; neighbours 1 Si at 1.63 Å, 1 V at 1.89 Å, 1 Ca at 2.48 Å
O ×4 at 0.9058 0.1348 0.9506; neighbours 1 Si at 1.63 Å, 1 V at 1.89 Å, 1 Ca at 2.48 Å
O ×4 at 0.7417 0.7255 0.5072; neighbours 2 Si at 1.60 Å
O ×4 at 0.2583 0.7255 0.5071; neighbours 2 Si at 1.60 Å
O ×4 at 0.7594 0.4725 0.5408; neighbours 2 Si at 1.62 Å
O ×4 at 0.2408 0.4726 0.5408; neighbours 2 Si at 1.62 Å
O ×4 at 0.7466 0.6291 0.7713; neighbours 2 Si at 1.61 Å
O ×4 at 0.2536 0.6291 0.7712; neighbours 2 Si at 1.61 Å
O ×4 at 0.0001 0.8744 0.7193; neighbours 1 V at 1.58 Å
O ×4 at 0.1219 0.3893 0.7836; neighbours 2 H at 0.97–0.99 Å, 1 Ca at 2.33 Å
O ×4 at 0.8783 0.3895 0.7839; neighbours 2 H at 0.97–0.99 Å, 1 Ca at 2.33 Å
O ×4 at 0.0004 0.5850 0.7715; neighbours 2 H at 0.96–1.06 Å
O ×4 at 0.9995 0.3207 0.5195; neighbours 1 Ca at 2.23 Å
Volume 319.4 Å³ per formula unit, formation energy -60.92 eV per formula unit

### CaZnH2SiO5
Space group Cc (No. 9), 40 atoms in the conventional cell
Cell: a = 5.105 Å, b = 15.839 Å, c = 5.400 Å, β = 103.31 °
Ca ×4 at 0.1468 0.0725 0.8549; neighbours 7 O at 2.30–2.74 Å
Zn ×4 at 0.9926 0.2494 0.4942; neighbours 4 O at 1.94–1.97 Å
Si ×4 at 0.9825 0.3621 0.9764; neighbours 4 O at 1.62–1.66 Å
H ×4 at 0.3489 0.4172 0.7750; neighbours 1 O at 0.98 Å
H ×4 at 0.1773 0.4870 0.6013; neighbours 1 O at 1.00 Å
O ×4 at 0.3554 0.4580 0.6396; neighbours 2 H at 0.98 Å, 2 Ca at 2.42–2.46 Å
O ×4 at 0.8104 0.1438 0.5443; neighbours 1 Si at 1.63 Å, 1 Zn at 1.96 Å, 1 Ca at 2.39 Å
O ×4 at 0.8560 0.2929 0.1478; neighbours 1 Si at 1.66 Å, 2 Zn at 1.96 Å, 1 Ca at 2.74 Å
O ×4 at 0.8671 0.3406 0.6776; neighbours 1 Si at 1.62 Å, 1 Zn at 1.94 Å, 1 Ca at 2.30 Å
O ×4 at 0.3905 0.0453 0.5488; neighbours 1 Si at 1.62 Å, 2 Ca at 2.33–2.35 Å
Volume 106.2 Å³ per formula unit, formation energy -24.22 eV per formula unit

### CaZn2HSi2O7
Space group Ama2 (No. 40), 52 atoms in the conventional cell
Cell: a = 12.459 Å, b = 6.198 Å, c = 8.533 Å
Ca ×4 at 0.2500 0.7502 0.3993; neighbours 5 O at 2.35 Å
Zn ×4 at 0.0000 0.0000 0.5049; neighbours 4 O at 1.94 Å
Zn ×4 at 0.0000 0.0000 0.0052; neighbours 4 O at 1.94 Å
Si ×8 at 0.1318 0.2502 0.2666; neighbours 4 O at 1.61–1.67 Å
H ×4 at 0.2500 0.2548 0.5910
O ×4 at 0.2500 0.7504 0.6748; neighbours 2 Si at 1.67 Å, 1 Ca at 2.35 Å
O ×8 at 0.0437 0.7501 0.6261; neighbours 1 Si at 1.63 Å, 2 Zn at 1.94 Å
O ×8 at 0.1254 0.9672 0.8699; neighbours 1 Si at 1.61 Å, 1 Zn at 1.95 Å, 1 Ca at 2.36 Å
O ×8 at 0.1254 0.0331 0.3698; neighbours 1 Si at 1.61 Å, 1 Zn at 1.95 Å, 1 Ca at 2.36 Å
Volume 164.7 Å³ per formula unit, formation energy -31.61 eV per formula unit

### CaZrH4Si6O17
Space group C2/m (No. 12), 116 atoms in the conventional cell
Cell: a = 14.001 Å, b = 14.124 Å, c = 7.873 Å, β = 109.00 °
Ca ×4 at 0.2504 0.0000 0.4604; neighbours 7 O at 2.34–2.60 Å
Zr ×4 at 0.7500 0.2500 0.5000; neighbours 6 O at 2.03–2.12 Å
Si ×8 at 0.3152 0.1143 0.1667; neighbours 4 O at 1.60–1.62 Å
Si ×8 at 0.1651 0.1107 0.7788; neighbours 4 O at 1.60–1.62 Å
Si ×8 at 0.4965 0.2440 0.1990; neighbours 4 O at 1.58–1.63 Å
H ×8 at 0.4629 0.0547 0.6837; neighbours 1 O at 0.97 Å
H ×8 at 0.5371 0.4458 0.2664; neighbours 1 O at 0.97 Å
O ×4 at 0.5000 0.2626 0.0000; neighbours 2 Si at 1.61 Å
O ×8 at 0.2454 0.1432 0.9678; neighbours 2 Si at 1.61 Å
O ×8 at 0.2088 0.1288 0.6178; neighbours 1 Si at 1.60 Å, 1 Zr at 2.12 Å, 1 Ca at 2.38 Å
O ×8 at 0.2726 0.1512 0.3197; neighbours 1 Si at 1.60 Å, 1 Zr at 2.09 Å, 1 Ca at 2.47 Å
O ×4 at 0.3187 0.0000 0.1905; neighbours 2 Si at 1.62 Å, 1 Ca at 2.60 Å
O ×4 at 0.1396 0.0000 0.7884; neighbours 2 Si at 1.61 Å
O ×8 at 0.5590 0.6645 0.7489; neighbours 2 Si at 1.62 Å
O ×8 at 0.4298 0.1488 0.1974; neighbours 2 Si at 1.62–1.63 Å
O ×8 at 0.6047 0.2301 0.3417; neighbours 1 Si at 1.58 Å, 1 Zr at 2.03 Å
O ×4 at 0.4201 0.0000 0.6413; neighbours 2 H at 0.97 Å, 1 Ca at 2.34 Å
O ×4 at 0.0811 0.0000 0.2786; neighbours 2 H at 0.97 Å, 1 Ca at 2.34 Å
Volume 368.0 Å³ per formula unit, formation energy -82.90 eV per formula unit

### CaZrH2Si6O15
Space group P1 (No. 1), 50 atoms in the conventional cell
Cell: a = 7.755 Å, b = 9.817 Å, c = 9.818 Å, α = 89.71 °, β = 75.95 °, γ = 75.95 °
Ca ×1 at 0.5734 0.4547 0.0039; neighbours 5 O at 2.30–2.45 Å, 1 H at 2.56 Å
Ca ×1 at 0.4284 0.9837 0.5328; neighbours 5 O at 2.31–2.45 Å, 2 H at 2.51 Å
Zr ×1 at 0.5000 0.7189 0.7689; neighbours 6 O at 2.03–2.14 Å
Zr ×1 at 0.5000 0.2197 0.2681; neighbours 6 O at 2.03–2.14 Å
Si ×1 at 0.2521 0.4748 0.8021; neighbours 4 O at 1.60–1.62 Å
Si ×1 at 0.7497 0.1849 0.5112; neighbours 4 O at 1.60–1.62 Å
Si ×1 at 0.1436 0.7982 0.5804; neighbours 4 O at 1.60–1.63 Å
Si ×1 at 0.8568 0.4079 0.1901; neighbours 4 O at 1.60–1.64 Å
Si ×1 at 0.2520 0.2530 0.0240; neighbours 4 O at 1.60–1.62 Å
Si ×1 at 0.7497 0.9621 0.7341; neighbours 4 O at 1.60–1.62 Å
Si ×1 at 0.1436 0.0311 0.3473; neighbours 4 O at 1.60–1.63 Å
Si ×1 at 0.8568 0.6409 0.9570; neighbours 4 O at 1.60–1.64 Å
Si ×1 at 0.1999 0.9550 0.0344; neighbours 4 O at 1.58–1.63 Å
Si ×1 at 0.8023 0.9550 0.0314; neighbours 4 O at 1.58–1.63 Å
Si ×1 at 0.1998 0.4852 0.5043; neighbours 4 O at 1.58–1.63 Å
Si ×1 at 0.8023 0.4823 0.5042; neighbours 4 O at 1.58–1.63 Å
H ×1 at 0.8788 0.3036 0.8557; neighbours 1 Ca at 2.56 Å
H ×1 at 0.8197 0.2721 0.8215
H ×1 at 0.6375 0.8300 0.3257; neighbours 1 Ca at 2.51 Å
H ×1 at 0.6376 0.7756 0.3803; neighbours 1 Ca at 2.51 Å
O ×1 at 0.6988 0.6393 0.8780; neighbours 1 Si at 1.60 Å, 1 Zr at 2.08 Å, 1 Ca at 2.45 Å
O ×1 at 0.3016 0.1102 0.3490; neighbours 1 Si at 1.61 Å, 1 Zr at 2.09 Å, 1 Ca at 2.45 Å
O ×1 at 0.0597 0.5918 0.8560; neighbours 2 Si at 1.60 Å
O ×1 at 0.9407 0.1331 0.3924; neighbours 2 Si at 1.60 Å
O ×1 at 0.4145 0.2878 0.0822; neighbours 1 Si at 1.61 Å, 1 Zr at 2.14 Å, 1 Ca at 2.30 Å
O ×1 at 0.5854 0.9049 0.7013; neighbours 1 Si at 1.61 Å, 1 Zr at 2.14 Å, 1 Ca at 2.31 Å
O ×1 at 0.2390 0.3313 0.8805; neighbours 2 Si at 1.61 Å
O ×1 at 0.7648 0.1036 0.6527; neighbours 2 Si at 1.61 Å
O ×1 at 0.2859 0.4396 0.6375; neighbours 2 Si at 1.60–1.62 Å
O ×1 at 0.7175 0.3487 0.5503; neighbours 2 Si at 1.60–1.62 Å
O ×1 at 0.6987 0.3290 0.1886; neighbours 1 Si at 1.60 Å, 1 Zr at 2.08 Å, 1 Ca at 2.45 Å
O ×1 at 0.3016 0.7999 0.6594; neighbours 1 Si at 1.61 Å, 1 Zr at 2.09 Å, 1 Ca at 2.45 Å
O ×1 at 0.2859 0.0883 0.9890; neighbours 2 Si at 1.60–1.62 Å
O ×1 at 0.7175 0.0013 0.8978; neighbours 2 Si at 1.60–1.62 Å
O ×1 at 0.4146 0.5330 0.8369; neighbours 1 Si at 1.61 Å, 1 Zr at 2.14 Å, 1 Ca at 2.30 Å
O ×1 at 0.5855 0.1521 0.4540; neighbours 1 Si at 1.61 Å, 1 Zr at 2.14 Å, 1 Ca at 2.31 Å
O ×1 at 0.3346 0.8161 0.9527; neighbours 1 Si at 1.58 Å, 1 Zr at 2.03 Å
O ×1 at 0.6659 0.0359 0.1701; neighbours 1 Si at 1.58 Å, 1 Zr at 2.03 Å
O ×1 at 0.0011 0.9894 0.9996; neighbours 2 Si at 1.61 Å
O ×1 at 0.8308 0.4929 0.3351; neighbours 2 Si at 1.60–1.63 Å
O ×1 at 0.1717 0.6542 0.4930; neighbours 2 Si at 1.60–1.63 Å
O ×1 at 0.0596 0.3068 0.1410; neighbours 2 Si at 1.60 Å
O ×1 at 0.9406 0.8432 0.6823; neighbours 2 Si at 1.60 Å
O ×1 at 0.1717 0.9437 0.2035; neighbours 2 Si at 1.60–1.63 Å
O ×1 at 0.8307 0.7859 0.0420; neighbours 2 Si at 1.60–1.63 Å
O ×1 at 0.3345 0.4035 0.3653; neighbours 1 Si at 1.58 Å, 1 Zr at 2.03 Å
O ×1 at 0.6659 0.6211 0.5851; neighbours 1 Si at 1.58 Å, 1 Zr at 2.03 Å
O ×1 at 0.1714 0.9210 0.4702; neighbours 2 Si at 1.63 Å, 1 Ca at 2.43 Å
O ×1 at 0.8249 0.5214 0.0705; neighbours 2 Si at 1.64 Å, 1 Ca at 2.43 Å
O ×1 at 0.0010 0.4504 0.5386; neighbours 2 Si at 1.61 Å
Volume 351.1 Å³ per formula unit, formation energy -75.14 eV per formula unit

### Sr2CaH8O6
Space group P1 (No. 1), 17 atoms in the conventional cell
Cell: a = 3.828 Å, b = 7.379 Å, c = 8.763 Å, α = 96.28 °, β = 94.68 °, γ = 100.74 °
Sr ×1 at 0.0237 0.1928 0.6635; neighbours 5 O at 2.50–2.68 Å
Sr ×1 at 0.9707 0.8105 0.1312; neighbours 6 O at 2.47–3.34 Å
Ca ×1 at 0.4529 0.5356 0.4104; neighbours 3 O at 2.29–2.45 Å
H ×1 at 0.7092 0.8550 0.7914; neighbours 1 O at 0.99 Å
H ×1 at 0.1126 0.8492 0.7923; neighbours 1 O at 0.99 Å
H ×1 at 0.3115 0.1524 0.3111; neighbours 1 O at 1.00 Å
H ×1 at 0.9059 0.1614 0.2985; neighbours 1 O at 1.01 Å
H ×1 at 0.3771 0.8884 0.5980; neighbours 1 O at 0.98 Å
H ×1 at 0.5663 0.1293 0.1047; neighbours 1 O at 0.97 Å
H ×1 at 0.6898 0.5158 0.7092; neighbours 1 O at 0.97 Å
H ×1 at 0.3455 0.4887 0.0869; neighbours 1 O at 0.97 Å
O ×1 at 0.8998 0.8016 0.8436; neighbours 2 H at 0.99 Å, 1 Sr at 2.51 Å
O ×1 at 0.1356 0.2111 0.3668; neighbours 2 H at 1.00 Å, 1 Ca at 2.45 Å, 2 Sr at 2.68–3.34 Å
O ×1 at 0.4445 0.9743 0.6935; neighbours 1 H at 0.98 Å, 2 Sr at 2.50–2.54 Å
O ×1 at 0.5580 0.0484 0.1853; neighbours 1 H at 0.97 Å, 2 Sr at 2.56–2.60 Å
O ×1 at 0.5934 0.4107 0.6316; neighbours 1 H at 0.97 Å, 1 Ca at 2.30 Å, 2 Sr at 2.51 Å
O ×1 at 0.4037 0.6000 0.1613; neighbours 1 H at 0.97 Å, 1 Ca at 2.29 Å, 2 Sr at 2.47–2.49 Å
Volume 240.4 Å³ per formula unit, formation energy -26.02 eV per formula unit

---

# CaH4SO6 polymorphs (±1.9 kcal/mol)

1) C2/c, 124.7 Å³ per formula unit, relative energy 5.1 kcal/mol; a = 5.527 Å, b = 15.768 Å, c = 6.233 Å, β = 113.3 °
   Ca (0.500, 0.325, 0.250): 8 O at 2.34–2.57 Å
   H (0.498, 0.086, 0.005): 1 O at 0.97 Å
   H (0.788, 0.477, 0.526): 1 O at 0.96 Å
   S (0.000, 0.171, 0.250): 4 O at 1.47 Å
   O (0.813, 0.430, 0.438): 2 H at 0.96 Å, 1 Ca at 2.35 Å
   O (0.160, 0.225, 0.162): 1 S at 1.48 Å, 2 Ca at 2.34–2.49 Å
   O (0.169, 0.119, 0.448): 1 S at 1.47 Å, 1 Ca at 2.57 Å
2) C2/c, 120.9 Å³ per formula unit, relative energy 0.0 kcal/mol; a = 6.245 Å, b = 15.030 Å, c = 5.659 Å, β = 114.4 °
   Ca (0.500, 0.831, 0.750): 8 O at 2.35–2.54 Å
   H (0.253, 0.996, 0.411): 1 O at 0.97 Å
   H (0.258, 0.588, 0.756): 1 O at 0.97 Å
   S (0.000, 0.827, 0.750): 4 O at 1.47 Å
   O (0.201, 0.883, 0.916): 1 S at 1.48 Å, 1 Ca at 2.54 Å
   O (0.585, 0.728, 0.092): 1 S at 1.47 Å, 2 Ca at 2.36–2.53 Å
   O (0.786, 0.567, 0.921): 2 H at 0.97 Å, 1 Ca at 2.35 Å

---

# NaCaH3 polymorphs (±3 kJ/mol)

a) R3c, 74.4 Å³ per formula unit, energy above the lowest 0.3 kJ/mol; a = 5.829 Å, c = 15.171 Å
   Na (0.333, 0.667, 0.948): 6 H at 2.27–2.46 Å
   Ca (0.667, 0.333, 0.833): 6 H at 2.25–2.29 Å
   H (0.298, 0.015, 0.899): 2 Ca at 2.25–2.29 Å, 2 Na at 2.27–2.46 Å
b) P-1, 72.0 Å³ per formula unit, energy above the lowest 0.0 kJ/mol; a = 3.608 Å, b = 6.791 Å, c = 6.825 Å, α = 117.1 °, β = 99.6 °, γ = 95.3 °
   Na (0.987, 0.727, 0.262): 5 H at 2.25–2.35 Å
   Ca (0.371, 0.248, 0.210): 7 H at 2.25–2.39 Å
   H (0.483, 0.349, 0.582): 2 Na at 2.25–2.29 Å, 2 Ca at 2.26–2.39 Å
   H (0.179, 0.984, 0.814): 3 Ca at 2.34–2.39 Å, 1 Na at 2.35 Å
   H (0.159, 0.653, 0.926): 2 Ca at 2.25–2.28 Å, 2 Na at 2.25–2.31 Å

---

# Relaxed crystal structure (±5 kJ/mol per atom)

CaMn2H8O12
Space group Pccn (No. 56), 92 atoms in the conventional cell
Cell: a = 5.371 Å, b = 13.917 Å, c = 13.294 Å
Ca ×4 at 0.2500 0.7500 0.6485; neighbours 8 O at 2.36–2.49 Å
Mn ×8 at 0.9828 0.6303 0.9050; neighbours 4 O at 1.59–1.64 Å
H ×8 at 0.5407 0.8899 0.5247; neighbours 1 O at 0.97 Å
H ×8 at 0.4116 0.9501 0.6060; neighbours 1 O at 0.97 Å
H ×8 at 0.9271 0.8804 0.7697; neighbours 1 O at 0.97 Å
H ×8 at 0.8112 0.8835 0.6636; neighbours 1 O at 0.97 Å
O ×8 at 0.6997 0.5875 0.8988; neighbours 1 Mn at 1.64 Å
O ×8 at 0.1744 0.5447 0.9227; neighbours 1 Mn at 1.59 Å
O ×8 at 0.0020 0.7052 0.9975; neighbours 1 Mn at 1.62 Å, 1 Ca at 2.49 Å
O ×8 at 0.0469 0.6839 0.8007; neighbours 1 Mn at 1.61 Å, 1 Ca at 2.48 Å
O ×8 at 0.4856 0.8874 0.5943; neighbours 2 H at 0.97 Å, 1 Ca at 2.40 Å
O ×8 at 0.9647 0.8699 0.6993; neighbours 2 H at 0.97 Å, 1 Ca at 2.36 Å
Volume 248.5 Å³ per formula unit, formation energy -2906 kJ/mol

---

# CaH6S4O16 polymorphs (±4 kcal/mol)

a) P-1, 324.4 Å³ per formula unit, energy above the lowest 0.0 kcal/mol; a = 5.339 Å, b = 7.858 Å, c = 8.202 Å, α = 88.5 °, β = 73.9 °, γ = 79.0 °
   Ca: 6 O at 2.29–2.32 Å
   H: 1 O at 0.99–1.01 Å
   S: 4 O at 1.43–1.55 Å
   O: 1 S at 1.43–1.55 Å, 0 to 1 H at 0.99–1.01 Å, 0 to 1 Ca at 2.29–2.32 Å

b) P-1, 365.5 Å³ per formula unit, energy above the lowest 165.2 kcal/mol; a = 5.625 Å, b = 7.866 Å, c = 8.568 Å, α = 75.4 °, β = 86.8 °, γ = 85.8 °
   Ca: 6 O at 2.30–2.32 Å
   H: 1 O at 0.98 Å
   S: 3 to 4 O at 1.44–1.64 Å
   O: 0 to 1 H at 0.98 Å, 0 to 1 S at 1.44–1.64 Å, 0 to 1 Ca at 2.30–2.32 Å, 0 to 1 O at 1.45 Å